Crystal structure (calculated, ±3 kJ/mol per atom)

Li7CoMn4O12
Space group P1 (No. 1), 24 atoms in the conventional cell
Cell: a = 5.010 Å, b = 5.813 Å, c = 7.528 Å, α = 101.27 °, β = 96.29 °, γ = 106.44 °
Li ×1 at 0.4966 0.0845 0.8302; neighbours 6 O at 1.99–2.18 Å
Li ×1 at 0.4989 0.7543 0.4888; neighbours 6 O at 2.04–2.24 Å
Li ×1 at 0.4969 0.2423 0.4975; neighbours 6 O at 2.01–2.18 Å
Li ×1 at 0.4991 0.9130 0.1698; neighbours 6 O at 2.02–2.19 Å
Li ×1 at 0.4981 0.4152 0.1776; neighbours 6 O at 1.96–2.27 Å
Li ×1 at 0.5090 0.5894 0.8270; neighbours 6 O at 1.99–2.23 Å
Li ×1 at 0.9994 0.8298 0.3344; neighbours 6 O at 2.03–2.08 Å
Mn ×1 at 0.0009 0.9966 0.0044; neighbours 6 O at 1.85–2.00 Å
Mn ×1 at 0.9943 0.3301 0.3355; neighbours 6 O at 1.86–1.96 Å
Mn ×1 at 0.0032 0.1623 0.6634; neighbours 6 O at 1.84–1.97 Å
Mn ×1 at 0.0016 0.5048 0.0031; neighbours 6 O at 1.91–2.15 Å
Co ×1 at 0.0024 0.6733 0.6590; neighbours 6 O at 2.00–2.10 Å
O ×1 at 0.7701 0.1947 0.0978; neighbours 3 Mn at 1.90–2.15 Å, 3 Li at 2.02–2.18 Å
O ×1 at 0.7718 0.9068 0.7577; neighbours 2 Mn at 1.92–1.96 Å, 3 Li at 2.00–2.18 Å, 1 Co at 2.10 Å
O ×1 at 0.7843 0.3772 0.7605; neighbours 2 Mn at 1.91–1.97 Å, 3 Li at 2.09–2.18 Å, 1 Co at 2.09 Å
O ×1 at 0.7748 0.0630 0.4298; neighbours 2 Mn at 1.88–1.94 Å, 4 Li at 2.01–2.14 Å
O ×1 at 0.7660 0.5199 0.4092; neighbours 1 Mn at 1.86 Å, 4 Li at 1.96–2.21 Å, 1 Co at 2.00 Å
O ×1 at 0.7739 0.7190 0.0672; neighbours 2 Mn at 1.87–1.94 Å, 4 Li at 1.99–2.27 Å
O ×1 at 0.2318 0.9760 0.5906; neighbours 1 Mn at 1.84 Å, 4 Li at 1.99–2.20 Å, 1 Co at 2.01 Å
O ×1 at 0.2220 0.5948 0.2462; neighbours 2 Mn at 1.92 Å, 4 Li at 2.01–2.19 Å
O ×1 at 0.2182 0.1245 0.2378; neighbours 2 Mn at 1.85–1.96 Å, 4 Li at 2.03–2.16 Å
O ×1 at 0.2381 0.8165 0.9242; neighbours 2 Mn at 1.87–2.10 Å, 3 Li at 2.02–2.23 Å, 1 Co at 2.09 Å
O ×1 at 0.2182 0.2820 0.9140; neighbours 3 Mn at 1.95–2.00 Å, 3 Li at 2.12–2.22 Å
O ×1 at 0.2302 0.4300 0.5744; neighbours 2 Mn at 1.93 Å, 3 Li at 2.01–2.24 Å, 1 Co at 2.10 Å
Volume 203.0 Å³ per formula unit, formation energy -4861 kJ/mol